Relaxed crystal structures (computed, ±5 kJ/mol per atom)

Ba3CuN3
Space group P6_3/m (No. 176), 14 atoms in the conventional cell
Cell: a = 7.847 Å, c = 5.741 Å
Ba ×6 at 0.9200 0.6350 0.2500; neighbours 5 N at 2.67–2.89 Å
Cu ×2 at 0.6667 0.3333 0.7500; neighbours 3 N at 1.88 Å
N ×6 at 0.8913 0.5852 0.7500; neighbours 1 Cu at 1.88 Å, 5 Ba at 2.67–2.89 Å
Volume 153.0 Å³ per formula unit, formation energy −140 kJ/mol

---

NaBa2Cu3O6
Space group Fmmm (No. 69), 96 atoms in the conventional cell
Cell: a = 8.387 Å, b = 11.378 Å, c = 14.294 Å
Ba ×8 at 0.7500 0.2500 0.7500; neighbours 8 O at 2.73–2.78 Å
Ba ×8 at 0.0000 0.2676 0.5000; neighbours 10 O at 2.78–3.15 Å
Na ×8 at 0.5000 0.0000 0.8300; neighbours 6 O at 2.38–2.42 Å
Cu ×16 at 0.3489 0.0000 0.6487; neighbours 4 O at 1.93–1.95 Å
Cu ×8 at 0.8108 0.0000 0.5000; neighbours 4 O at 1.83 Å
O ×32 at 0.7995 0.8886 0.5924; neighbours 2 Cu at 1.83–1.95 Å, 1 Na at 2.38 Å, 3 Ba at 2.78–3.15 Å
O ×16 at 0.5000 0.1174 0.6887; neighbours 2 Cu at 1.93 Å, 1 Na at 2.42 Å, 3 Ba at 2.73–3.00 Å
Volume 170.5 Å³ per formula unit, formation energy −1957 kJ/mol

---

Ba2Cu2PrNbO8
Space group Ima2 (No. 46), 56 atoms in the conventional cell
Cell: a = 23.898 Å, b = 5.559 Å, c = 5.562 Å
Ba ×8 at 0.3482 0.0010 0.7467; neighbours 12 O at 2.76–3.34 Å
Pr ×4 at 0.5000 0.0000 0.7501; neighbours 8 O at 2.47 Å
Nb ×4 at 0.2500 0.9967 0.2366; neighbours 6 O at 1.93–2.07 Å
Cu ×8 at 0.4294 0.9999 0.2498; neighbours 5 O at 1.97–2.34 Å
O ×4 at 0.7500 0.7952 0.9590; neighbours 2 Nb at 1.93–2.07 Å, 4 Ba at 2.86–3.28 Å
O ×4 at 0.7500 0.2020 0.5513; neighbours 2 Nb at 1.94–2.07 Å, 4 Ba at 2.82–3.34 Å
O ×8 at 0.3314 0.9991 0.2552; neighbours 1 Nb at 1.95 Å, 1 Cu at 2.34 Å, 4 Ba at 2.76–2.86 Å
O ×8 at 0.4371 0.2491 0.5009; neighbours 2 Cu at 1.97 Å, 2 Pr at 2.47 Å, 2 Ba at 2.88–2.91 Å
O ×8 at 0.4372 0.7511 0.9989; neighbours 2 Cu at 1.97 Å, 2 Pr at 2.47 Å, 2 Ba at 2.90 Å
Volume 184.7 Å³ per formula unit, formation energy −3585 kJ/mol

---

BaCuNd2O5
Space group P4/mbm (No. 127), 18 atoms in the conventional cell
Cell: a = 6.653 Å, c = 5.793 Å
Ba ×2 at 0.0000 0.0000 0.0000; neighbours 10 O at 2.90–2.93 Å
Nd ×4 at 0.8271 0.3271 0.5000; neighbours 8 O at 2.30–2.57 Å
Cu ×2 at 0.5000 0.0000 0.0000; neighbours 4 O at 1.93 Å
O ×8 at 0.6406 0.1406 0.2426; neighbours 1 Cu at 1.93 Å, 3 Nd at 2.30–2.57 Å, 2 Ba at 2.93 Å
O ×2 at 0.5000 0.5000 0.5000; neighbours 4 Nd at 2.46 Å, 2 Ba at 2.90 Å
Volume 128.2 Å³ per formula unit, formation energy −2580 kJ/mol

---

Ba2Cu3NdO6
Space group P4/mmm (No. 123), 12 atoms in the conventional cell
Cell: a = 3.876 Å, c = 11.822 Å
Ba ×2 at 0.0000 0.0000 0.8068; neighbours 8 O at 2.78–2.88 Å
Nd ×1 at 0.0000 0.0000 0.5000; neighbours 8 O at 2.45 Å
Cu ×2 at 0.5000 0.5000 0.3554; neighbours 5 O at 1.95–2.40 Å
Cu ×1 at 0.5000 0.5000 0.0000; neighbours 2 O at 1.81 Å
O ×2 at 0.5000 0.5000 0.8472; neighbours 2 Cu at 1.81–2.40 Å, 4 Ba at 2.78 Å
O ×4 at 0.0000 0.5000 0.6268; neighbours 2 Cu at 1.95 Å, 2 Nd at 2.45 Å, 2 Ba at 2.88 Å
Volume 177.6 Å³ per formula unit, formation energy −2530 kJ/mol

---

Ba4Cu9Nd5O22
Space group P2/m (No. 10), 40 atoms in the conventional cell
Cell: a = 11.546 Å, b = 3.852 Å, c = 12.096 Å, β = 108.58 °
Ba ×2 at 0.2730 0.5000 0.8141; neighbours 10 O at 2.71–2.93 Å
Ba ×2 at 0.6027 0.5000 0.8170; neighbours 10 O at 2.72–2.92 Å
Nd ×2 at 0.8366 0.5000 0.5081; neighbours 8 O at 2.38–2.49 Å
Nd ×1 at 0.5000 0.5000 0.5000; neighbours 8 O at 2.41–2.48 Å
Nd ×2 at 0.9475 0.5000 0.8444; neighbours 12 O at 2.57–3.12 Å
Cu ×2 at 0.0504 0.0000 0.6501; neighbours 5 O at 1.93–2.14 Å
Cu ×2 at 0.7181 0.0000 0.6528; neighbours 5 O at 1.93–2.13 Å
Cu ×2 at 0.3806 0.0000 0.6450; neighbours 5 O at 1.94–2.22 Å
Cu ×2 at 0.8332 0.0000 0.0009; neighbours 5 O at 1.87–1.93 Å
Cu ×1 at 0.5000 0.0000 0.0000; neighbours 4 O at 1.85–1.93 Å
O ×2 at 0.8814 0.0000 0.6432; neighbours 2 Cu at 1.93 Å, 4 Nd at 2.47–3.00 Å
O ×2 at 0.5434 0.0000 0.6298; neighbours 2 Cu at 1.95 Å, 2 Nd at 2.43 Å, 2 Ba at 2.88 Å
O ×2 at 0.2063 0.0000 0.6210; neighbours 2 Cu at 1.94 Å, 2 Nd at 2.43 Å, 2 Ba at 2.93 Å
O ×2 at 0.0438 0.5000 0.6309; neighbours 2 Cu at 1.94 Å, 3 Nd at 2.38–3.12 Å, 1 Ba at 2.86 Å
O ×2 at 0.7127 0.5000 0.6344; neighbours 2 Cu at 1.94 Å, 3 Nd at 2.40–3.07 Å, 1 Ba at 2.88 Å
O ×2 at 0.3738 0.5000 0.6246; neighbours 2 Cu at 1.94 Å, 2 Nd at 2.41–2.45 Å, 2 Ba at 2.88–2.91 Å
O ×2 at 0.1005 0.0000 0.8365; neighbours 2 Cu at 1.87–2.14 Å, 2 Nd at 2.64 Å, 2 Ba at 2.85 Å
O ×2 at 0.7910 0.0000 0.8383; neighbours 2 Cu at 1.87–2.13 Å, 2 Nd at 2.63 Å, 2 Ba at 2.85 Å
O ×2 at 0.4444 0.0000 0.8385; neighbours 2 Cu at 1.85–2.22 Å, 4 Ba at 2.71 Å
O ×2 at 0.1603 0.5000 0.9993; neighbours 2 Cu at 1.93 Å, 2 Nd at 2.57 Å, 2 Ba at 2.92 Å
O ×1 at 0.5000 0.5000 0.0000; neighbours 2 Cu at 1.93 Å, 4 Ba at 2.82–2.86 Å
O ×1 at 0.0000 0.0000 0.0000; neighbours 2 Cu at 1.93 Å, 4 Nd at 2.63 Å
Volume 509.9 Å³ per formula unit, formation energy −8265 kJ/mol

---

Ba4Cu6PrNdO14
Space group Pmmm (No. 47), 26 atoms in the conventional cell
Cell: a = 3.840 Å, b = 3.894 Å, c = 23.346 Å
Ba ×2 at 0.5000 0.0000 0.8407; neighbours 10 O at 2.75–2.96 Å
Ba ×2 at 0.5000 0.0000 0.3401; neighbours 10 O at 2.75–2.97 Å
Pr ×1 at 0.5000 0.0000 0.5000; neighbours 8 O at 2.43–2.45 Å
Nd ×1 at 0.5000 0.0000 0.0000; neighbours 8 O at 2.43–2.45 Å
Cu ×2 at 0.0000 0.5000 0.9251; neighbours 5 O at 1.94–2.24 Å
Cu ×2 at 0.0000 0.5000 0.4246; neighbours 5 O at 1.94–2.23 Å
Cu ×2 at 0.0000 0.5000 0.7501; neighbours 4 O at 1.84–1.95 Å
O ×2 at 0.0000 0.0000 0.9363; neighbours 2 Cu at 1.96 Å, 2 Nd at 2.43 Å, 2 Ba at 2.94 Å
O ×2 at 0.0000 0.0000 0.4362; neighbours 2 Cu at 1.97 Å, 2 Pr at 2.43 Å, 2 Ba at 2.95 Å
O ×2 at 0.0000 0.5000 0.8290; neighbours 2 Cu at 1.84–2.24 Å, 4 Ba at 2.75 Å
O ×2 at 0.0000 0.5000 0.3290; neighbours 2 Cu at 1.85–2.23 Å, 4 Ba at 2.75 Å
O ×2 at 0.0000 0.0000 0.7500; neighbours 2 Cu at 1.95 Å, 4 Ba at 2.85 Å
O ×2 at 0.5000 0.5000 0.9364; neighbours 2 Cu at 1.94 Å, 2 Nd at 2.45 Å, 2 Ba at 2.96 Å
O ×2 at 0.5000 0.5000 0.4362; neighbours 2 Cu at 1.94 Å, 2 Pr at 2.45 Å, 2 Ba at 2.97 Å
Volume 349.1 Å³ per formula unit, formation energy −5220 kJ/mol

---

Ba4Cu3Nd8PtO20
Space group P2/m (No. 10), 36 atoms in the conventional cell
Cell: a = 6.672 Å, b = 5.814 Å, c = 13.343 Å, β = 90.24 °
Ba ×1 at 0.0000 0.0000 0.5000; neighbours 10 O at 2.91–2.96 Å
Ba ×1 at 0.0000 0.0000 0.0000; neighbours 10 O at 2.91–2.93 Å
Ba ×2 at 0.4951 0.0000 0.7506; neighbours 10 O at 2.91–2.96 Å
Nd ×2 at 0.6766 0.5000 0.4122; neighbours 8 O at 2.31–2.60 Å
Nd ×2 at 0.6718 0.5000 0.9136; neighbours 8 O at 2.30–2.58 Å
Nd ×2 at 0.8284 0.5000 0.6661; neighbours 8 O at 2.27–2.56 Å
Nd ×2 at 0.8279 0.5000 0.1622; neighbours 8 O at 2.30–2.59 Å
Cu ×1 at 0.5000 0.0000 0.0000; neighbours 4 O at 1.93 Å
Cu ×2 at 0.9969 0.0000 0.7507; neighbours 4 O at 1.93 Å
Pt ×1 at 0.5000 0.0000 0.5000; neighbours 4 O at 1.99 Å
O ×4 at 0.3564 0.2506 0.4272; neighbours 1 Pt at 1.99 Å, 3 Nd at 2.27–2.60 Å, 2 Ba at 2.96 Å
O ×4 at 0.3586 0.2425 0.9302; neighbours 1 Cu at 1.93 Å, 3 Nd at 2.30–2.58 Å, 2 Ba at 2.93 Å
O ×4 at 0.1366 0.2447 0.6814; neighbours 1 Cu at 1.94 Å, 3 Nd at 2.31–2.57 Å, 2 Ba at 2.93–2.95 Å
O ×4 at 0.1427 0.2425 0.1790; neighbours 1 Cu at 1.93 Å, 3 Nd at 2.30–2.59 Å, 2 Ba at 2.93–2.95 Å
O ×1 at 0.0000 0.5000 0.5000; neighbours 4 Nd at 2.45–2.50 Å, 2 Ba at 2.91 Å
O ×1 at 0.0000 0.5000 0.0000; neighbours 4 Nd at 2.45–2.47 Å, 2 Ba at 2.91 Å
O ×2 at 0.4972 0.5000 0.7511; neighbours 4 Nd at 2.46–2.49 Å, 2 Ba at 2.91 Å
Volume 517.5 Å³ per formula unit, formation energy −10290 kJ/mol